## Crystal structure (computed, from a machine-learned potential, ±0.03 eV per atom)

### Mg3Sn3As4O16
Space group P1 (No. 1), 52 atoms in the conventional cell
Cell: a = 5.358 Å, b = 9.208 Å, c = 16.633 Å, α = 84.37 °, β = 89.96 °, γ = 89.99 °
Mg ×1 at 0.6912 0.4871 0.7632
Mg ×1 at 0.1915 0.0111 0.7370
Mg ×1 at 0.4448 0.5118 0.2233
Mg ×1 at 0.9448 0.9892 0.2769
Mg ×1 at 0.4261 0.4617 0.4357
Mg ×1 at 0.9272 0.0387 0.0646
Sn ×1 at 0.4991 0.1045 0.3743
Sn ×1 at 0.5367 0.8082 0.5413
Sn ×1 at 0.9996 0.3963 0.1259
Sn ×1 at 0.0376 0.6918 0.9586
Sn ×1 at 0.0569 0.0843 0.5534
Sn ×1 at 0.5583 0.4147 0.9468
As ×1 at 0.0378 0.7156 0.6446
As ×1 at 0.5565 0.2643 0.6207
As ×1 at 0.0584 0.2350 0.8793
As ×1 at 0.9467 0.7129 0.1468
As ×1 at 0.9279 0.3537 0.3396
As ×1 at 0.4464 0.7879 0.3530
As ×1 at 0.4285 0.1473 0.1606
As ×1 at 0.5392 0.7833 0.8551
O ×1 at 0.4492 0.8708 0.7692
O ×1 at 0.0182 0.1737 0.9756
O ×1 at 0.5236 0.3820 0.6875
O ×1 at 0.5309 0.5983 0.8493
O ×1 at 0.4257 0.6873 0.2787
O ×1 at 0.0780 0.4108 0.2531
O ×1 at 0.0256 0.1170 0.8127
O ×1 at 0.7268 0.5817 0.1477
O ×1 at 0.5809 0.0868 0.0845
O ×1 at 0.5783 0.0903 0.2470
O ×1 at 0.9181 0.1691 0.3474
O ×1 at 0.3391 0.3166 0.8674
O ×1 at 0.3360 0.1293 0.6390
O ×1 at 0.3486 0.8149 0.9327
O ×1 at 0.6267 0.4132 0.3346
O ×1 at 0.1273 0.0878 0.1656
O ×1 at 0.8377 0.3697 0.8610
O ×1 at 0.9254 0.8143 0.2209
O ×1 at 0.0799 0.4142 0.4157
O ×1 at 0.2264 0.9191 0.3524
O ×1 at 0.8297 0.8302 0.8806
O ×1 at 0.3282 0.6689 0.6187
O ×1 at 0.9450 0.8231 0.0571
O ×1 at 0.5162 0.3259 0.5245
O ×1 at 0.6987 0.8968 0.3658
O ×1 at 0.9482 0.6275 0.7304
O ×1 at 0.4186 0.3319 0.1528
O ×1 at 0.8472 0.6846 0.5670
O ×1 at 0.4444 0.6774 0.4427
O ×1 at 0.8372 0.1826 0.6325
O ×1 at 0.1992 0.6040 0.1343
O ×1 at 0.0299 0.9005 0.6509
Volume 408.3 Å³ per formula unit, formation energy −48.61 eV per formula unit